CsMg30HfO31 polymorphs (computed, from a machine-learned potential, ±10 kcal/mol)

A) Pmm2, 632.9 Å³ per formula unit, energy above the lowest 2.6 kcal/mol; a = 8.519 Å, b = 8.562 Å, c = 8.676 Å
   Cs: 14 O at 2.40–3.91 Å
   Hf: 5 O at 1.94–2.47 Å
   Mg: 4 to 6 O at 1.83–2.42 Å
   O: 3 to 6 Mg at 1.83–2.42 Å, 0 to 1 Cs at 2.40–3.91 Å, 0 to 1 Hf at 1.94–2.47 Å

B) Pmm2, 627.6 Å³ per formula unit, energy above the lowest 0.0 kcal/mol; a = 8.571 Å, b = 8.585 Å, c = 8.529 Å
   Cs: 13 O at 2.42–4.04 Å
   Hf: 6 O at 1.97–2.24 Å
   Mg: 5 to 6 O at 1.88–2.50 Å
   O: 4 to 6 Mg at 1.88–2.50 Å, 0 to 1 Hf at 1.97–2.24 Å, 0 to 1 Cs at 2.42–4.04 Å

---

CsMg30TiO32 polymorphs

a) P4/mmm, 622.6 Å³ per formula unit, relative energy 0.0 kcal/mol
   Cs: 14 O at 2.43–3.69 Å
   Mg: 6 O at 1.83–2.24 Å
   Ti: 6 O at 1.84–2.16 Å
   O: 4 to 6 Mg at 1.83–2.24 Å, 0 to 1 Ti at 1.84–2.16 Å, 0 to 1 Cs at 2.43–3.69 Å
b) Pmmm, 621.9 Å³ per formula unit, relative energy 10.9 kcal/mol
   Cs: 14 O at 2.43–3.70 Å
   Mg: 6 O at 1.83–2.26 Å
   Ti: 6 O at 2.00–2.13 Å
   O: 0 to 1 Ti at 2.00–2.13 Å, 5 to 6 Mg at 1.83–2.26 Å, 0 to 1 Cs at 2.43–3.70 Å